# Al2O3 with oxides of group 5 (calculated, ±0.1 eV)

{"element": "V", "reaction": "V2O5 + Al2O3 -> 2 AlVO4", "reaction energy per formula unit formed (eV)": "0.02"}
{"element": "Nb", "reaction": "Nb2O5 + Al2O3 -> 2 AlNbO4", "reaction energy per formula unit formed (eV)": "-0.06"}
{"element": "Ta", "reaction": "Ta2O5 + Al2O3 -> 2 AlTaO4", "reaction energy per formula unit formed (eV)": "-0.12"}


# As2O5 with oxides of the 3d metals

| element | reaction | energy per formula unit of product (eV) |
| --- | --- | --- |
| Sc | Sc2O3 + As2O5 -> 2 ScAsO4 | −1.07 |
| Cr | Cr2O3 + As2O5 -> 2 CrAsO4 | −0.42 |
| Fe | Fe2O3 + As2O5 -> 2 FeAsO4 | −0.37 |


# AlF3 with fluorides of the alkaline earth metals (±1.2 kcal/mol)

element,reaction,energy per formula unit of product (kcal/mol)
Mg,MgF2 + AlF3 = MgAlF5,7
Ca,CaF2 + AlF3 = CaAlF5,0
Sr,SrF2 + AlF3 = SrAlF5,-4
Ba,BaF2 + AlF3 = BaAlF5,-10


# AlF3 with fluorides of the 3d metals (±5 kJ/mol)

element  reaction               energy per formula unit of product (kJ/mol)
Mn       MnF2 + AlF3 -> MnAlF5  8
Fe       FeF2 + AlF3 -> AlFeF5  9
Co       CoF2 + AlF3 -> CoAlF5  25
Cu       CuF2 + AlF3 -> CuAlF5  25


# FeS with sulfides of group 13 (±0.16 eV)

element  reaction               reaction energy per formula unit formed (eV)
Al       Al2S3 + FeS → Al2FeS4  0.03
Ga       Ga2S3 + FeS → Ga2FeS4  -0.16
In       In2S3 + FeS → In2FeS4  -0.04


# Al2S3 with sulfides of the alkaline earth metals (±4 kcal/mol)

element  reaction               energy per formula unit of product (kcal/mol)  change in volume (%)
Mg       MgS + Al2S3 = MgAl2S4  -5                                             4.9
Ca       CaS + Al2S3 = CaAl2S4  -7                                             9.7
Sr       SrS + Al2S3 = SrAl2S4  -16                                            10.3
Ba       BaS + Al2S3 = BaAl2S4  -21                                            7.0